Crystal structures (computed, from a machine-learned potential, ±0.05 eV per atom)

### MgFe6O6F6
Space group P1 (No. 1), 19 atoms in the conventional cell
Cell: a = 5.054 Å, b = 5.413 Å, c = 8.434 Å, α = 90.20 °, β = 90.46 °, γ = 92.72 °
Mg ×1 at 0.4973 0.9455 0.3344; neighbours 3 F at 1.91–2.01 Å, 3 O at 2.06–2.41 Å
Fe ×1 at 0.9222 0.9104 0.0019; neighbours 3 O at 1.85–1.95 Å, 2 F at 1.98–2.05 Å
Fe ×1 at 0.0656 0.0551 0.6700; neighbours 3 O at 1.89–1.98 Å, 2 F at 1.98 Å
Fe ×1 at 0.0182 0.2007 0.3110; neighbours 3 O at 1.86–1.95 Å, 1 F at 2.31 Å
Fe ×1 at 0.5721 0.4107 0.1509; neighbours 3 O at 1.91–2.00 Å, 2 F at 2.04–2.21 Å
Fe ×1 at 0.3985 0.5800 0.8406; neighbours 3 O at 1.85–1.94 Å, 2 F at 1.99–2.06 Å
Fe ×1 at 0.5669 0.4117 0.5265; neighbours 3 O at 1.89 Å, 2 F at 1.93–2.09 Å
O ×1 at 0.8152 0.1629 0.5051; neighbours 3 Fe at 1.89–1.98 Å, 1 Mg at 2.41 Å
O ×1 at 0.7477 0.1025 0.1626; neighbours 3 Fe at 1.90–1.95 Å, 1 Mg at 2.09 Å
O ×1 at 0.3706 0.3014 0.3434; neighbours 3 Fe at 1.86–2.00 Å, 1 Mg at 2.06 Å
O ×1 at 0.3073 0.3313 0.6813; neighbours 3 Fe at 1.89–1.94 Å
O ×1 at 0.6732 0.6495 0.9940; neighbours 3 Fe at 1.85–1.91 Å
O ×1 at 0.1708 0.8374 0.8376; neighbours 3 Fe at 1.85–1.93 Å
F ×1 at 0.8065 0.1386 0.8342; neighbours 2 Fe at 1.98 Å
F ×1 at 0.2429 0.3640 0.0104; neighbours 2 Fe at 1.99–2.04 Å
F ×1 at 0.7001 0.6567 0.3498; neighbours 1 Mg at 1.91 Å, 2 Fe at 2.09–2.21 Å
F ×1 at 0.6799 0.6715 0.6725; neighbours 2 Fe at 1.93–2.06 Å
F ×1 at 0.2006 0.8774 0.1783; neighbours 1 Mg at 2.01 Å, 2 Fe at 2.05–2.31 Å
F ×1 at 0.2582 0.8649 0.5101; neighbours 1 Mg at 1.96 Å, 1 Fe at 1.98 Å
Volume 230.5 Å³ per formula unit, formation energy -40.19 eV per formula unit

### CdLa3AlS7
Space group P6_3 (No. 173), 24 atoms in the conventional cell
Cell: a = 10.222 Å, c = 6.049 Å
La ×6 at 0.3760 0.1371 0.7664; neighbours 8 S at 2.85–3.40 Å
Al ×2 at 0.6667 0.3333 0.3465; neighbours 4 S at 2.21–2.25 Å
Cd ×2 at 0.0000 0.0000 0.9992; neighbours 6 S at 2.66–2.74 Å
S ×6 at 0.2497 0.0920 0.2367; neighbours 2 Cd at 2.66–2.74 Å, 4 La at 2.97–3.40 Å
S ×6 at 0.5189 0.4156 0.4941; neighbours 1 Al at 2.25 Å, 3 La at 2.85–3.02 Å
S ×2 at 0.6667 0.3333 0.9807; neighbours 1 Al at 2.21 Å, 3 La at 2.93 Å
Volume 273.7 Å³ per formula unit, formation energy -23.80 eV per formula unit

### Y2Ru3Ni
Space group R-3m (No. 166), 18 atoms in the conventional cell
Cell: a = 5.216 Å, c = 12.959 Å
Y ×6 at 0.3333 0.6667 0.7901; neighbours 9 Ru at 3.06–3.11 Å, 3 Ni at 3.06 Å, 4 Y at 3.20 Å
Ni ×3 at 0.6667 0.3333 0.8333; neighbours 6 Ru at 2.63 Å, 6 Y at 3.06 Å
Ru ×9 at 0.8333 0.6667 0.6667; neighbours 4 Ru at 2.61 Å, 2 Ni at 2.63 Å, 6 Y at 3.06–3.11 Å
Volume 101.8 Å³ per formula unit, formation energy -1.94 eV per formula unit

### ZrSnN2
Space group Pmn2_1 (No. 31), 8 atoms in the conventional cell
Cell: a = 3.508 Å, b = 7.937 Å, c = 4.177 Å
Zr ×2 at 0.5000 0.8832 0.8220; neighbours 5 N at 2.09–2.28 Å
Sn ×2 at 0.5000 0.3674 0.7650; neighbours 3 N at 2.15–2.22 Å
N ×2 at 0.5000 0.9743 0.3214; neighbours 4 Zr at 2.09–2.21 Å
N ×2 at 0.5000 0.6230 0.5915; neighbours 3 Sn at 2.15–2.22 Å, 1 Zr at 2.28 Å
Volume 58.1 Å³ per formula unit, formation energy -3.21 eV per formula unit

### Rb2TlAsF6
Space group Fm-3m (No. 225), 40 atoms in the conventional cell
Cell: a = 9.237 Å
Rb ×8 at 0.2500 0.7500 0.2500; neighbours 12 F at 3.28 Å
Tl ×4 at 0.5000 0.0000 0.0000; neighbours 6 F at 2.59 Å
As ×4 at 0.5000 0.5000 0.0000; neighbours 6 F at 2.03 Å
F ×24 at 0.2201 0.0000 0.0000; neighbours 1 As at 2.03 Å, 1 Tl at 2.59 Å, 4 Rb at 3.28 Å
Volume 197.0 Å³ per formula unit, formation energy -23.32 eV per formula unit

### As4NBrO6
Space group P6/mmm (No. 191), 12 atoms in the conventional cell
Cell: a = 5.266 Å, c = 8.523 Å
As ×4 at 0.3333 0.6667 0.7880; neighbours 3 O at 1.77 Å
Br ×1 at 0.0000 0.0000 0.0000
N ×1 at 0.0000 0.0000 0.5000
O ×6 at 0.5000 0.0000 0.6815; neighbours 2 As at 1.77 Å
Volume 204.7 Å³ per formula unit, formation energy -7.04 eV per formula unit

### Ge11N11O5
Space group Cm (No. 8), 54 atoms in the conventional cell
Cell: a = 10.083 Å, b = 5.824 Å, c = 10.016 Å, β = 109.36 °
Ge ×2 at 0.9364 0.0000 0.3123; neighbours 1 O at 1.91 Å, 5 N at 1.99–2.02 Å
Ge ×2 at 0.6870 0.0000 0.0601; neighbours 6 N at 2.00–2.02 Å, 4 Ge at 2.87 Å
Ge ×2 at 0.9987 0.0000 0.9945; neighbours 4 N at 1.88–1.93 Å
Ge ×4 at 0.6897 0.2522 0.8141; neighbours 2 O at 1.92 Å, 4 N at 1.97–2.00 Å, 2 Ge at 2.84–2.88 Å
Ge ×4 at 0.6808 0.7542 0.3064; neighbours 2 O at 1.93–2.09 Å, 4 N at 1.95–1.97 Å, 2 Ge at 2.86 Å
Ge ×2 at 0.3728 0.0000 0.1263; neighbours 4 N at 1.87 Å
Ge ×2 at 0.4369 0.0000 0.8125; neighbours 2 O at 1.92 Å, 4 N at 1.98–2.00 Å, 1 Ge at 2.88 Å
Ge ×2 at 0.1857 0.0000 0.5688; neighbours 4 O at 1.88–2.02 Å, 2 N at 1.95 Å, 3 Ge at 2.84–2.88 Å
Ge ×2 at 0.5086 0.0000 0.5032; neighbours 3 N at 1.87–1.91 Å, 1 O at 1.97 Å
N ×4 at 0.5726 0.2715 0.4370; neighbours 4 Ge at 1.91–2.02 Å
N ×4 at 0.3077 0.2644 0.1932; neighbours 4 Ge at 1.88–2.02 Å
N ×2 at 0.5706 0.0000 0.1893; neighbours 4 Ge at 1.88–2.01 Å
N ×2 at 0.0661 0.0000 0.1983; neighbours 4 Ge at 1.93–2.00 Å
N ×2 at 0.8008 0.0000 0.9307; neighbours 4 Ge at 1.88–2.00 Å
N ×2 at 0.5695 0.0000 0.7015; neighbours 4 Ge at 1.87–2.00 Å
N ×4 at 0.5656 0.2343 0.9302; neighbours 4 Ge at 1.88–2.00 Å
N ×2 at 0.3096 0.0000 0.9287; neighbours 4 Ge at 1.87–2.00 Å
O ×2 at 0.8005 0.0000 0.4079; neighbours 3 Ge at 1.91–1.93 Å
O ×2 at 0.3013 0.0000 0.4384; neighbours 4 Ge at 1.97–2.09 Å
O ×4 at 0.3052 0.7845 0.6960; neighbours 3 Ge at 1.91–1.93 Å
O ×2 at 0.0871 0.0000 0.6984; neighbours 3 Ge at 1.88–1.92 Å
Volume 277.5 Å³ per formula unit, formation energy -13.95 eV per formula unit

### V4CP2
Space group P-62m (No. 189), 21 atoms in the conventional cell
Cell: a = 9.546 Å, c = 3.134 Å
V ×3 at 0.8139 0.0000 0.0000; neighbours 2 C at 2.09 Å, 4 P at 2.37 Å, 9 V at 2.68–3.13 Å
V ×3 at 0.0000 0.5333 0.0000; neighbours 2 C at 2.04 Å, 3 P at 2.40–2.77 Å, 11 V at 2.68–3.13 Å
V ×6 at 0.4513 0.2071 0.5000; neighbours 1 C at 2.02 Å, 4 P at 2.38–2.40 Å, 11 V at 2.87–3.42 Å
P ×1 at 0.0000 0.0000 0.5000; neighbours 6 V at 2.37 Å
P ×2 at 0.6667 0.3333 0.0000; neighbours 9 V at 2.38–2.77 Å
P ×3 at 0.0000 0.2818 0.0000; neighbours 7 V at 2.37–2.40 Å
C ×3 at 0.0000 0.6696 0.5000; neighbours 6 V at 2.02–2.09 Å
Volume 82.4 Å³ per formula unit, formation energy -5.62 eV per formula unit

* * *

Bond lengths by coordination number

| bond | neighbours | average length, median (Å) | average length, middle 80% (Å) | crystals | example |
| --- | --- | --- | --- | --- | --- |
| Fe(IV)–F | 6 | 1.85 | 1.81–1.93 | 18 | CaFeF6 |

* * *

Polymorphs of Fe4O7F (±7 meV/atom)

1) Cm, 118.4 Å³ per formula unit, relative energy 0 meV/atom; a = 9.095 Å, b = 11.479 Å, c = 4.539 Å, β = 90.9 °
   Fe: 4 to 6 O at 1.85–2.00 Å, 0 to 2 F at 1.99–2.13 Å
   O: 3 Fe at 1.85–2.00 Å
   F: 3 Fe at 1.99–2.13 Å
2) P-1, 118.7 Å³ per formula unit, relative energy 3 meV/atom; a = 4.546 Å, b = 7.279 Å, c = 7.376 Å, α = 103.3 °, β = 92.2 °, γ = 90.8 °
   Fe: 4 to 6 O at 1.81–2.03 Å, 0 to 2 F at 1.96–2.12 Å
   O: 3 Fe at 1.81–2.03 Å
   F: 3 Fe at 1.96–2.12 Å
3) P-1, 119.0 Å³ per formula unit, relative energy 9 meV/atom; a = 5.365 Å, b = 5.397 Å, c = 8.571 Å, α = 85.3 °, β = 84.9 °, γ = 74.7 °
   Fe: 5 to 6 O at 1.80–2.03 Å, 0 to 1 F at 1.98–2.11 Å
   O: 3 Fe at 1.80–2.03 Å
   F: 3 Fe at 1.98–2.11 Å
4) Cm, 119.7 Å³ per formula unit, relative energy 10 meV/atom; a = 6.574 Å, b = 6.379 Å, c = 5.707 Å, β = 90.4 °
   Fe: 5 to 6 O at 1.81–2.02 Å, 0 to 1 F at 2.00–2.14 Å
   O: 3 Fe at 1.81–2.02 Å
   F: 3 Fe at 2.00–2.14 Å
5) Cm, 119.0 Å³ per formula unit, relative energy 2 meV/atom; a = 13.144 Å, b = 6.293 Å, c = 6.583 Å, β = 119.0 °
   Fe: 4 to 6 O at 1.82–2.10 Å, 0 to 2 F at 1.97–2.11 Å
   O: 3 Fe at 1.82–2.10 Å
   F: 3 Fe at 1.97–2.11 Å
6) P1, 119.3 Å³ per formula unit, relative energy 5 meV/atom; a = 5.355 Å, b = 7.032 Å, c = 7.096 Å, α = 80.6 °, β = 71.1 °, γ = 71.1 °
   Fe: 5 to 6 O at 1.81–2.10 Å, 0 to 1 F at 2.01–2.07 Å
   O: 3 Fe at 1.81–2.10 Å
   F: 3 Fe at 2.01–2.07 Å
7) C2/m, 119.0 Å³ per formula unit, relative energy 10 meV/atom; a = 6.533 Å, b = 6.372 Å, c = 11.436 Å, β = 90.5 °
   Fe: 5 to 6 O at 1.81–2.02 Å, 0 to 1 F at 1.99–2.11 Å
   O: 3 Fe at 1.81–2.02 Å
   F: 3 Fe at 1.99–2.11 Å
8) P1, 119.9 Å³ per formula unit, relative energy 10 meV/atom; a = 5.394 Å, b = 5.405 Å, c = 9.595 Å, α = 97.4 °, β = 100.5 °, γ = 116.1 °
   Fe: 5 to 6 O at 1.78–2.08 Å, 0 to 1 F at 1.99–2.15 Å
   O: 3 Fe at 1.78–2.08 Å
   F: 3 Fe at 1.99–2.15 Å

* * *

Polymorphs of Fe5O8F2 (±2 kcal/mol)

a) P1, 150.5 Å³ per formula unit, energy above the lowest 2.3 kcal/mol; a = 4.532 Å, b = 7.389 Å, c = 9.548 Å, α = 70.3 °, β = 88.6 °, γ = 88.8 °
   Fe: 4 to 5 O at 1.80–2.04 Å, 1 to 2 F at 1.97–2.19 Å
   O: 3 Fe at 1.80–2.04 Å
   F: 3 Fe at 1.97–2.19 Å

b) P1, 152.3 Å³ per formula unit, energy above the lowest 0.0 kcal/mol; a = 4.591 Å, b = 7.393 Å, c = 9.636 Å, α = 68.7 °, β = 88.7 °, γ = 89.0 °
   Fe: 4 to 5 O at 1.81–2.12 Å, 1 to 2 F at 1.98–2.16 Å
   O: 3 Fe at 1.81–2.12 Å
   F: 3 Fe at 1.98–2.16 Å

c) P-1, 151.2 Å³ per formula unit, energy above the lowest 2.1 kcal/mol; a = 4.565 Å, b = 7.327 Å, c = 9.626 Å, α = 70.2 °, β = 86.3 °, γ = 88.7 °
   Fe: 4 to 6 O at 1.79–2.09 Å, 0 to 2 F at 1.95–2.15 Å
   O: 3 Fe at 1.79–2.09 Å
   F: 3 Fe at 1.95–2.15 Å

d) C2, 151.3 Å³ per formula unit, energy above the lowest 3.5 kcal/mol; a = 6.468 Å, b = 6.465 Å, c = 14.475 Å, β = 90.3 °
   Fe: 4 to 5 O at 1.85–2.03 Å, 1 to 2 F at 1.96–2.08 Å
   O: 3 Fe at 1.85–2.03 Å
   F: 3 Fe at 1.96–2.08 Å

e) Pm, 150.8 Å³ per formula unit, energy above the lowest 3.2 kcal/mol; a = 4.551 Å, b = 14.564 Å, c = 4.552 Å, β = 92.1 °
   Fe: 4 to 5 O at 1.80–2.05 Å, 1 to 2 F at 1.97–2.13 Å
   O: 3 Fe at 1.80–2.05 Å
   F: 3 Fe at 1.97–2.13 Å

f) Pc, 150.9 Å³ per formula unit, energy above the lowest 4.9 kcal/mol; a = 7.410 Å, b = 4.534 Å, c = 9.895 Å, β = 114.8 °
   Fe: 4 to 5 O at 1.74–2.10 Å, 1 to 2 F at 1.99–2.06 Å
   O: 3 Fe at 1.74–2.10 Å
   F: 3 Fe at 1.99–2.06 Å

* * *

Polymorphs of MgFe6O11F (±3 kcal/mol)

a) P1, 197.4 Å³ per formula unit, energy above the lowest 10.9 kcal/mol; a = 4.977 Å, b = 5.496 Å, c = 7.283 Å, α = 82.4 °, β = 89.7 °, γ = 88.7 °
   Mg: 5 O at 1.95–2.03 Å, 1 F at 2.04 Å
   Fe: 4 to 6 O at 1.78–2.18 Å, 0 to 1 F at 2.09–2.27 Å
   O: 2 to 3 Fe at 1.78–2.18 Å, 0 to 1 Mg at 1.95–2.03 Å
   F: 1 Mg at 2.04 Å, 3 Fe at 2.09–2.27 Å
b) Pm, 207.6 Å³ per formula unit, energy above the lowest 11.0 kcal/mol; a = 7.556 Å, b = 2.857 Å, c = 10.284 Å, β = 110.8 °
   Mg: 4 O at 2.01–2.05 Å, 2 F at 2.03 Å
   Fe: 4 to 6 O at 1.82–2.55 Å, 0 to 2 F at 2.31 Å
   O: 2 to 3 Fe at 1.82–2.55 Å, 0 to 2 Mg at 2.01–2.05 Å
   F: 2 Mg at 2.03 Å, 2 Fe at 2.31 Å
c) Pm, 201.9 Å³ per formula unit, energy above the lowest 7.6 kcal/mol; a = 6.829 Å, b = 2.825 Å, c = 10.861 Å, β = 105.6 °
   Mg: 6 O at 2.01–2.07 Å
   Fe: 4 to 6 O at 1.86–2.55 Å, 0 to 2 F at 2.02–2.26 Å
   O: 2 to 3 Fe at 1.86–2.55 Å, 0 to 2 Mg at 2.01–2.07 Å
   F: 3 Fe at 2.02–2.26 Å
d) P1, 198.1 Å³ per formula unit, energy above the lowest 0.0 kcal/mol; a = 4.986 Å, b = 5.572 Å, c = 7.309 Å, α = 82.2 °, β = 84.4 °, γ = 81.1 °
   Mg: 1 F at 1.90 Å, 5 O at 1.96–2.11 Å
   Fe: 5 to 6 O at 1.79–2.09 Å, 0 to 1 F at 2.09–2.19 Å
   O: 2 to 3 Fe at 1.79–2.09 Å, 0 to 1 Mg at 1.96–2.11 Å
   F: 1 Mg at 1.90 Å, 2 Fe at 2.09–2.19 Å

* * *

Polymorphs of MgFeF5 (±5 kJ/mol)

1) C2/c, 84.3 Å³ per formula unit, relative energy 0.6 kJ/mol; a = 8.417 Å, b = 6.072 Å, c = 7.371 Å, β = 116.5 °
   Mg (0.000, 0.528, 0.250): 5 F at 1.91–2.14 Å
   Fe (0.000, 0.000, 0.000): 6 F at 1.88–1.98 Å
   F (0.500, 0.619, 0.750): 2 Fe at 1.98 Å, 1 Mg at 2.14 Å
   F (0.247, 0.960, 0.636): 1 Fe at 1.88 Å, 1 Mg at 1.91 Å
   F (0.023, 0.696, 0.953): 1 Fe at 1.90 Å, 1 Mg at 1.97 Å

2) P2_1/c, 83.7 Å³ per formula unit, relative energy 0.0 kJ/mol; a = 5.033 Å, b = 9.542 Å, c = 7.382 Å, β = 109.1 °
   Mg (0.520, 0.013, 0.222): 6 F at 1.92–2.23 Å
   Fe (0.104, 0.761, 0.376): 6 F at 1.85–2.00 Å
   F (0.406, 0.886, 0.389): 1 Fe at 1.91 Å, 1 Mg at 1.95 Å
   F (0.357, 0.608, 0.490): 1 Fe at 1.94 Å, 2 Mg at 2.00–2.07 Å
   F (0.137, 0.408, 0.229): 1 Fe at 1.85 Å, 1 Mg at 1.92 Å
   F (0.207, 0.141, 0.161): 1 Fe at 1.89 Å, 1 Mg at 1.93 Å
   F (0.168, 0.680, 0.143): 2 Fe at 1.97–2.00 Å, 1 Mg at 2.23 Å

* * *

Crystal structure (±3 kJ/mol per atom)

### MgFe6O7F5
Space group Pm (No. 6), 19 atoms in the conventional cell
Cell: a = 4.795 Å, b = 8.948 Å, c = 4.814 Å, β = 95.31 °
Mg ×1 at 0.0022 0.0000 0.4996; neighbours 2 F at 1.90 Å, 4 O at 2.08–2.11 Å
Fe ×2 at 0.0174 0.8095 0.9975; neighbours 3 O at 1.87–1.97 Å, 3 F at 1.94–2.19 Å
Fe ×1 at 0.0046 0.5000 0.9414; neighbours 3 O at 1.89–1.91 Å, 3 F at 2.10–2.12 Å
Fe ×1 at 0.5047 0.0000 0.4924; neighbours 4 O at 1.99 Å, 2 F at 2.23–2.29 Å
Fe ×2 at 0.4824 0.6749 0.5480; neighbours 4 O at 1.92–2.03 Å, 2 F at 2.12–2.49 Å
O ×2 at 0.2219 0.3361 0.8273; neighbours 3 Fe at 1.87–1.92 Å
O ×2 at 0.7474 0.8373 0.6688; neighbours 3 Fe at 1.97–2.00 Å, 1 Mg at 2.11 Å
O ×1 at 0.6972 0.5000 0.6655; neighbours 3 Fe at 1.89–1.93 Å
O ×2 at 0.2523 0.8366 0.3397; neighbours 3 Fe at 1.92–2.03 Å, 1 Mg at 2.08 Å
F ×1 at 0.2214 0.0000 0.8513; neighbours 1 Mg at 1.91 Å, 3 Fe at 2.12–2.29 Å
F ×1 at 0.2741 0.5000 0.3166; neighbours 3 Fe at 2.12 Å
F ×1 at 0.7864 0.0000 0.1490; neighbours 1 Mg at 1.90 Å, 3 Fe at 2.19–2.23 Å
F ×2 at 0.7903 0.6589 0.1607; neighbours 3 Fe at 1.94–2.49 Å
Volume 205.6 Å³ per formula unit, formation energy -3717 kJ/mol